## Crystal structure (calculated, ±0.03 eV/atom)

### ScMn3Bi4O12
Space group C2 (No. 5), 40 atoms in the conventional cell
Cell: a = 9.542 Å, b = 5.679 Å, c = 9.800 Å, β = 108.90 °
Sc ×2; neighbours 6 O at 2.02–2.17 Å
Mn ×2; neighbours 6 O at 1.90–2.19 Å
Mn ×4; neighbours 6 O at 1.91–2.31 Å
Bi ×4; neighbours 6 O at 2.19–2.83 Å
Bi ×4; neighbours 6 O at 2.15–2.80 Å
O ×4; neighbours 2 Mn at 1.90–2.31 Å, 2 Bi at 2.19–2.80 Å
O ×4; neighbours 1 Sc at 2.02 Å, 2 Bi at 2.15–2.83 Å, 1 Mn at 2.18 Å
O ×4; neighbours 2 Mn at 1.94–2.00 Å, 2 Bi at 2.22–2.74 Å
O ×4; neighbours 1 Mn at 1.91 Å, 1 Sc at 2.17 Å, 2 Bi at 2.22–2.77 Å
O ×4; neighbours 1 Mn at 1.96 Å, 1 Sc at 2.10 Å, 2 Bi at 2.23–2.50 Å
O ×4; neighbours 2 Mn at 1.93–2.19 Å, 2 Bi at 2.21–2.52 Å
Volume 251.2 Å³ per formula unit, formation energy -1.842 eV/atom